# Lowest-energy products of mixtures of solids, 0 K (calculated)

CeCl3 + PaCl5: no products of lower energy found
AuF3 + Ga = Au + GaF3   -7.93 ± 0.1 eV
BCl3 + SiCl4: no products of lower energy found
GeI2 + YI3: no products of lower energy found
5 HgO + 2 V = 4 Hg + VO2 + HgVO3   -11.76 ± 0.2 eV
PtI4 + TbI3: no products of lower energy found
SbF3 + GaF3: no products of lower energy found
SnBr4 + PaBr5: no products of lower energy found


La2O3 + 2 Lu → 2 La + Lu2O3   -125 ± 13 kJ/mol
BeCl2 + MnCl2: no products of lower energy found
LiI + BaI2: no products of lower energy found
2 SnO2 + Lu2O3 → Lu2Sn2O7   -42 ± 18 kJ/mol
Bi2Te3 + 2 Lu → 2 Bi + Lu2Te3   -678 ± 30 kJ/mol
K2Se + WSe2: no products of lower energy found
V2O5 + Re2O7: no products of lower energy found
TaF5 + MoF6: no products of lower energy found